# Relaxed crystal structures (calculated, ±0.03 eV/atom)

### PdSe2O5
Space group C2/c (No. 15), 32 atoms in the conventional cell
Cell: a = 12.164 Å, b = 5.558 Å, c = 7.160 Å, β = 107.77 °
Pd ×4; neighbours 4 O at 2.01 Å
Se ×8; neighbours 3 O at 1.67–1.78 Å
O ×8; neighbours 1 Se at 1.67 Å, 1 Pd at 2.01 Å
O ×4; neighbours 2 Se at 1.78 Å
O ×8; neighbours 1 Se at 1.68 Å, 1 Pd at 2.02 Å
Volume 115.3 Å³ per formula unit, formation energy -0.779 eV/atom

---

### PdSm4O7
Space group P-1 (No. 2), 24 atoms in the conventional cell
Cell: a = 6.810 Å, b = 7.143 Å, c = 7.832 Å, α = 68.93 °, β = 71.61 °, γ = 84.07 °
Sm ×2; neighbours 6 O at 2.30–2.46 Å
Sm ×2; neighbours 7 O at 2.26–2.56 Å
Sm ×2; neighbours 7 O at 2.31–2.62 Å
Sm ×2; neighbours 7 O at 2.27–2.59 Å
Pd ×1; neighbours 4 O at 2.02–2.04 Å
Pd ×1; neighbours 4 O at 2.03 Å
O ×2; neighbours 1 Pd at 2.03 Å, 4 Sm at 2.37–2.52 Å
O ×2; neighbours 4 Sm at 2.29–2.37 Å
O ×2; neighbours 4 Sm at 2.26–2.56 Å
O ×2; neighbours 4 Sm at 2.28–2.35 Å
O ×2; neighbours 2 Pd at 2.04 Å, 3 Sm at 2.43–2.59 Å
O ×2; neighbours 1 Pd at 2.02 Å, 4 Sm at 2.32–2.62 Å
O ×2; neighbours 4 Sm at 2.27–2.40 Å
Volume 168.7 Å³ per formula unit, formation energy -3.259 eV/atom